Relaxed crystal structures (calculated, ±1.2 kcal/mol per atom)

Na2CdPb
Space group F-43m (No. 216), 16 atoms in the conventional cell
Cell: a = 7.299 Å
Na ×4 at 0.2500 0.2500 0.7500; neighbours 4 Na at 3.16 Å, 4 Pb at 3.16 Å, 6 Cd at 3.65 Å
Na ×4 at 0.0000 0.0000 0.0000; neighbours 4 Cd at 3.16 Å, 4 Na at 3.16 Å, 6 Pb at 3.65 Å
Cd ×4 at 0.7500 0.2500 0.7500; neighbours 4 Pb at 3.16 Å, 10 Na at 3.16–3.65 Å
Pb ×4 at 0.5000 0.5000 0.5000; neighbours 10 Na at 3.16–3.65 Å, 4 Cd at 3.16 Å
Volume 97.2 Å³ per formula unit, formation energy -17 kcal/mol

Na3Mg2Nb10Si3P15O72
Space group P1 (No. 1), 105 atoms in the conventional cell
Cell: a = 8.667 Å, b = 8.671 Å, c = 22.052 Å, α = 89.84 °, β = 89.88 °, γ = 60.05 °
Na: neighbours 6 O at 2.32–2.66 Å
Mg: neighbours 6 O at 2.01–2.10 Å
Nb: neighbours 6 O at 1.85–2.08 Å
Si: neighbours 4 O at 1.60–1.63 Å
P: neighbours 4 O at 1.46–1.58 Å
O: neighbours 0 to 1 P at 1.46–1.58 Å, 0 to 1 Nb at 1.85–2.08 Å, 0 to 1 Si at 1.60–1.63 Å, 0 to 1 Mg at 2.01–2.10 Å, 0 to 1 Na at 2.32–2.66 Å
Volume 1435.9 Å³ per formula unit, formation energy -6622 kcal/mol

CaMn2S4
Space group I4_1/amd (No. 141), 28 atoms in the conventional cell, origin choice 2
Cell: a = 6.839 Å, c = 12.929 Å
Ca ×4 at 0.5000 0.7500 0.8750; neighbours 4 S at 2.68 Å
Mn ×8 at 0.7500 0.7500 0.2500; neighbours 6 S at 2.36–2.90 Å
S ×16 at 0.5000 0.5180 0.2757; neighbours 3 Mn at 2.36–2.90 Å, 1 Ca at 2.68 Å
Volume 151.2 Å³ per formula unit, formation energy -186 kcal/mol

Na2Al2Si3O12
Space group Fdd2 (No. 43), 152 atoms in the conventional cell
Cell: a = 17.770 Å, b = 18.154 Å, c = 6.686 Å
Na ×16 at 0.0299 0.2821 0.8701; neighbours 6 O at 2.28–2.49 Å
Al ×16 at 0.2171 0.3466 0.8726; neighbours 4 O at 1.74–1.76 Å
Si ×8 at 0.2500 0.2500 0.2566; neighbours 4 O at 1.61 Å
Si ×16 at 0.0995 0.4655 0.8740; neighbours 4 O at 1.61–1.63 Å
O ×16 at 0.2343 0.3212 0.1186; neighbours 1 Si at 1.61 Å, 1 Al at 1.74 Å
O ×16 at 0.1869 0.4389 0.8622; neighbours 1 Si at 1.63 Å, 1 Al at 1.76 Å, 2 Na at 2.37–2.49 Å
O ×16 at 0.1515 0.2881 0.7628; neighbours 1 Si at 1.61 Å, 1 Al at 1.74 Å, 1 Na at 2.28 Å
O ×16 at 0.0478 0.4022 0.9728; neighbours 1 Si at 1.61 Å, 1 Al at 1.75 Å, 1 Na at 2.31 Å
O ×16 at 0.0727 0.4845 0.6477; neighbours 2 Si at 1.62 Å
O ×16 at 0.2105 0.4200 0.3244; neighbours 2 Na at 2.46–2.49 Å
Volume 269.6 Å³ per formula unit, formation energy -1102 kcal/mol

Na3ScSi3Ge3S3O24
Space group P1 (No. 1), 111 atoms in the conventional cell
Cell: a = 8.312 Å, b = 8.651 Å, c = 22.253 Å, α = 93.57 °, β = 90.03 °, γ = 118.24 °
Na: neighbours 5 to 7 O at 2.20–3.04 Å
Sc: neighbours 6 O at 1.96–2.39 Å
Si: neighbours 4 O at 1.57–1.68 Å
Ge: neighbours 4 to 5 O at 1.70–2.06 Å
S: neighbours 4 O at 1.42–1.58 Å
O: neighbours 0 to 1 S at 1.42–1.58 Å, 0 to 1 Sc at 1.96–2.39 Å, 0 to 2 Na at 2.20–3.04 Å, 0 to 1 Si at 1.57–1.68 Å, 0 to 1 Ge at 1.70–2.06 Å
Volume 468.7 Å³ per formula unit, formation energy -1935 kcal/mol

CdGa2Cl8
Space group Pc (No. 7), 22 atoms in the conventional cell
Cell: a = 7.027 Å, b = 6.452 Å, c = 12.757 Å, β = 92.89 °
Cd ×2 at 0.0754 0.7483 0.1803; neighbours 6 Cl at 2.58–2.69 Å
Ga ×2 at 0.2283 0.9319 0.4223; neighbours 4 Cl at 2.11–2.22 Å
Ga ×2 at 0.6347 0.5605 0.2258; neighbours 4 Cl at 2.11–2.22 Å
Cl ×2 at 0.6076 0.4077 0.3709; neighbours 1 Ga at 2.11 Å
Cl ×2 at 0.7362 0.8826 0.2418; neighbours 1 Ga at 2.20 Å, 1 Cd at 2.69 Å
Cl ×2 at 0.4901 0.9398 0.5109; neighbours 1 Ga at 2.11 Å
Cl ×2 at 0.9919 0.9106 0.9974; neighbours 1 Ga at 2.21 Å, 1 Cd at 2.60 Å
Cl ×2 at 0.1268 0.6178 0.3800; neighbours 1 Ga at 2.21 Å, 1 Cd at 2.69 Å
Cl ×2 at 0.3739 0.5529 0.1212; neighbours 1 Ga at 2.21 Å, 1 Cd at 2.59 Å
Cl ×2 at 0.8634 0.4241 0.1337; neighbours 1 Ga at 2.22 Å, 1 Cd at 2.62 Å
Cl ×2 at 0.2390 0.9281 0.7635; neighbours 1 Ga at 2.22 Å, 1 Cd at 2.58 Å
Volume 288.8 Å³ per formula unit, formation energy -350 kcal/mol